Relaxed crystal structure (computed, machine-learned potential, ±0.7 kcal/mol per atom)

La14CSb8O7
Space group P4bm (No. 100), 60 atoms in the conventional cell
Cell: a = 13.111 Å, c = 9.429 Å
La ×2 at 0.5000 0.5000 0.0292; neighbours 1 C at 2.38 Å, 5 Sb at 3.28–3.55 Å, 12 La at 3.97–4.64 Å
La ×2 at 0.5000 0.0000 0.0035; neighbours 1 O at 2.23 Å, 5 Sb at 3.30–3.37 Å
La ×4 at 0.2511 0.2489 0.0142; neighbours 1 O at 2.31 Å, 5 Sb at 3.29–3.36 Å, 2 La at 4.64 Å
La ×4 at 0.3906 0.8906 0.3445; neighbours 4 O at 2.25–2.49 Å, 4 Sb at 3.49–4.06 Å
La ×8 at 0.5095 0.2507 0.6884; neighbours 1 O at 2.34 Å, 5 Sb at 3.29–3.35 Å, 1 La at 4.59 Å
La ×8 at 0.3451 0.6153 0.3533; neighbours 3 O at 2.36–2.48 Å, 1 C at 2.62 Å, 4 Sb at 3.52–3.96 Å, 1 La at 3.97 Å
Sb ×2 at 0.5000 0.5000 0.6525; neighbours 9 La at 3.29–3.79 Å
Sb ×2 at 0.5000 0.0000 0.6460; neighbours 7 La at 3.31–3.49 Å
Sb ×4 at 0.2592 0.2408 0.6585; neighbours 8 La at 3.29–4.06 Å
Sb ×8 at 0.4988 0.7503 0.0439; neighbours 8 La at 3.28–3.96 Å
C ×2 at 0.5000 0.5000 0.2818; neighbours 5 La at 2.38–2.62 Å
O ×2 at 0.5000 0.0000 0.2403; neighbours 3 La at 2.23–2.25 Å
O ×4 at 0.2637 0.7637 0.2571; neighbours 4 La at 2.31–2.49 Å
O ×8 at 0.2587 0.4708 0.4421; neighbours 4 La at 2.34–2.48 Å
Volume 810.4 Å³ per formula unit, formation energy -1553 kcal/mol